Relaxed crystal structures (computed, ±0.03 eV per atom)

### VP3O9
Space group P-1 (No. 2), 52 atoms in the conventional cell
Cell: a = 9.261 Å, b = 9.310 Å, c = 9.516 Å, α = 104.70 °, β = 109.46 °, γ = 108.87 °
V ×2 at 0.7060 0.9149 0.8007; neighbours 6 O at 1.91–2.13 Å
V ×2 at 0.2272 0.7487 0.2734; neighbours 6 O at 1.94–2.13 Å
P ×2 at 0.1629 0.5084 0.9036; neighbours 4 O at 1.48–1.61 Å
P ×2 at 0.9047 0.8152 0.0730; neighbours 4 O at 1.48–1.56 Å
P ×2 at 0.4338 0.2957 0.5916; neighbours 4 O at 1.49–1.60 Å
P ×2 at 0.1808 0.9202 0.8184; neighbours 4 O at 1.44–1.63 Å
P ×2 at 0.3841 0.0007 0.6501; neighbours 4 O at 1.48–1.57 Å
P ×2 at 0.3520 0.5855 0.7079; neighbours 4 O at 1.44–1.62 Å
O ×2 at 0.3218 0.2210 0.4127; neighbours 1 P at 1.49 Å, 1 V at 1.98 Å
O ×2 at 0.6289 0.8318 0.3319; neighbours 2 P at 1.57–1.60 Å
O ×2 at 0.1591 0.0881 0.8226; neighbours 2 P at 1.56–1.63 Å
O ×2 at 0.7462 0.1287 0.5138; neighbours 1 P at 1.48 Å, 1 V at 1.94 Å
O ×2 at 0.7468 0.0618 0.0076; neighbours 1 P at 1.51 Å, 1 V at 1.92 Å
O ×2 at 0.0347 0.7731 0.6873; neighbours 1 P at 1.44 Å
O ×2 at 0.5884 0.5607 0.3111; neighbours 2 P at 1.54–1.62 Å
O ×2 at 0.6897 0.4210 0.1409; neighbours 2 P at 1.56–1.62 Å
O ×2 at 0.2009 0.3679 0.9560; neighbours 2 P at 1.56–1.61 Å
O ×2 at 0.9045 0.1277 0.8212; neighbours 1 P at 1.53 Å, 2 V at 2.08–2.13 Å
O ×2 at 0.4807 0.2588 0.2079; neighbours 1 P at 1.51 Å, 1 V at 1.91 Å
O ×2 at 0.4314 0.9665 0.3087; neighbours 1 P at 1.52 Å, 2 V at 2.13 Å
O ×2 at 0.3508 0.9678 0.7902; neighbours 2 P at 1.54–1.62 Å
O ×2 at 0.3799 0.6558 0.3578; neighbours 1 P at 1.50 Å, 1 V at 1.94 Å
O ×2 at 0.7888 0.4417 0.4365; neighbours 1 P at 1.44 Å
O ×2 at 0.8021 0.3603 0.9454; neighbours 1 P at 1.49 Å, 1 V at 1.95 Å
O ×2 at 0.0105 0.5725 0.2351; neighbours 1 P at 1.48 Å, 1 V at 1.98 Å
O ×2 at 0.8665 0.8332 0.9161; neighbours 1 P at 1.48 Å, 1 V at 2.02 Å
Volume 167.3 Å³ per formula unit, formation energy -31.44 eV per formula unit

---

### Ba2SrTeO6
Space group R-3 (No. 148), 30 atoms in the conventional cell
Cell: a = 6.075 Å, c = 14.636 Å
Ba ×6 at 0.0000 0.0000 0.2515; neighbours 12 O at 2.77–3.33 Å
Sr ×3 at 0.6667 0.3333 0.3333; neighbours 6 O at 2.39 Å
Te ×3 at 0.0000 0.0000 0.5000; neighbours 6 O at 1.92 Å
O ×18 at 0.8999 0.1935 0.4244; neighbours 1 Te at 1.92 Å, 1 Sr at 2.39 Å, 4 Ba at 2.77–3.33 Å
Volume 156.0 Å³ per formula unit, formation energy -26.64 eV per formula unit

---

### Fe4O7F
Space group Pc (No. 7), 24 atoms in the conventional cell
Cell: a = 5.386 Å, b = 9.137 Å, c = 5.436 Å, β = 116.31 °
Fe ×2 at 0.0043 0.6317 0.0025; neighbours 6 O at 1.86–2.13 Å
Fe ×2 at 0.0078 0.1166 0.9958; neighbours 5 O at 1.91–2.02 Å, 1 F at 2.01 Å
Fe ×2 at 0.4982 0.8808 0.9801; neighbours 5 O at 1.81–1.98 Å, 1 F at 2.01 Å
Fe ×2 at 0.4899 0.3825 0.0170; neighbours 5 O at 1.86–1.95 Å, 1 F at 2.10 Å
O ×2 at 0.1681 0.7829 0.8482; neighbours 3 Fe at 1.83–2.01 Å
O ×2 at 0.1550 0.2798 0.8471; neighbours 3 Fe at 1.86–2.02 Å
O ×2 at 0.3372 0.4707 0.6712; neighbours 3 Fe at 1.86–1.95 Å
O ×2 at 0.3600 0.9791 0.6517; neighbours 3 Fe at 1.84–1.92 Å
O ×2 at 0.6561 0.7213 0.8467; neighbours 3 Fe at 1.87–1.98 Å
O ×2 at 0.8356 0.0323 0.6324; neighbours 3 Fe at 1.81–1.97 Å
O ×2 at 0.8385 0.5321 0.6676; neighbours 3 Fe at 1.86–2.13 Å
F ×2 at 0.6493 0.2276 0.8397; neighbours 3 Fe at 2.01–2.10 Å
Volume 119.9 Å³ per formula unit, formation energy -17.38 eV per formula unit

---

### NaCaTbFeO6
Space group F-43m (No. 216), 40 atoms in the conventional cell
Cell: a = 7.834 Å
Na ×4 at 0.7500 0.7500 0.2500; neighbours 12 O at 2.77 Å
Ca ×4 at 0.7500 0.7500 0.7500; neighbours 12 O at 2.77 Å
Tb ×4 at 0.0000 0.0000 0.0000; neighbours 6 O at 2.09 Å
Fe ×4 at 0.0000 0.0000 0.5000; neighbours 6 O at 1.83 Å
O ×24 at 0.7338 0.0000 0.0000; neighbours 1 Fe at 1.83 Å, 1 Tb at 2.09 Å, 2 Ca at 2.77 Å, 2 Na at 2.77 Å
Volume 120.2 Å³ per formula unit, formation energy -22.43 eV per formula unit


Relaxed crystal structures (±0.05 eV per atom)

### Pt3Ga
Space group I4/mcm (No. 140), 16 atoms in the conventional cell
Cell: a = 6.499 Å, c = 5.650 Å
Ga ×4 at 0.0000 0.5000 0.2500; neighbours 8 Pt at 2.56–2.83 Å, 2 Ga at 2.83 Å
Pt ×8 at 0.7328 0.7672 0.0000; neighbours 4 Ga at 2.56–2.83 Å, 10 Pt at 2.70–3.26 Å
Pt ×4 at 0.5000 0.5000 0.2500; neighbours 10 Pt at 2.70–2.83 Å
Volume 59.7 Å³ per formula unit, formation energy -1.30 eV per formula unit

---

### Dy2Ir3Si3
Space group P4/mmm (No. 123), 8 atoms in the conventional cell
Cell: a = 3.011 Å, c = 14.085 Å
Dy ×2 at 0.0000 0.0000 0.7512; neighbours 5 Ir at 2.99–3.54 Å, 5 Si at 3.01–3.50 Å, 8 Dy at 3.01–4.26 Å
Si ×2 at 0.5000 0.5000 0.3993; neighbours 4 Ir at 2.56 Å, 4 Dy at 3.01 Å
Si ×1 at 0.0000 0.0000 0.0000; neighbours 8 Ir at 2.55 Å, 2 Dy at 3.50 Å
Ir ×2 at 0.5000 0.5000 0.0998; neighbours 4 Si at 2.55 Å, 5 Ir at 2.81–3.01 Å, 4 Dy at 2.99 Å
Ir ×1 at 0.0000 0.0000 0.5000; neighbours 8 Si at 2.56 Å, 4 Ir at 3.01 Å, 2 Dy at 3.54 Å
Volume 127.7 Å³ per formula unit, formation energy -4.23 eV per formula unit
Same arrangement of atoms: Y2Ir3Si3, Nd2Ir3Si3, Tb2Ir3Ge3, Tb2Ir3Si3

---

### Nd5Ni19
Space group R-3m (No. 166), 72 atoms in the conventional cell
Cell: a = 4.961 Å, c = 48.272 Å
Nd ×3 at 0.0000 0.0000 0.0000; neighbours 18 Ni at 2.86–3.17 Å, 8 Nd at 3.78–4.96 Å
Nd ×6 at 0.6667 0.3333 0.2550; neighbours 18 Ni at 2.87–3.29 Å, 8 Nd at 3.54–4.96 Å
Nd ×6 at 0.6667 0.3333 0.1817; neighbours 12 Ni at 2.84–3.17 Å, 10 Nd at 3.21–4.96 Å
Ni ×3 at 0.3333 0.6667 0.1667; neighbours 6 Ni at 2.54 Å, 6 Nd at 2.96 Å
Ni ×6 at 0.6667 0.3333 0.0823; neighbours 9 Ni at 2.43–2.86 Å, 3 Nd at 2.87 Å
Ni ×6 at 0.6667 0.3333 0.0000; neighbours 9 Ni at 2.43–2.86 Å, 3 Nd at 2.86 Å
Ni ×6 at 0.3333 0.6667 0.2513; neighbours 9 Ni at 2.45–2.86 Å, 3 Nd at 2.87 Å
Ni ×18 at 0.6664 0.8332 0.2103; neighbours 7 Ni at 2.43–2.54 Å, 5 Nd at 2.84–3.29 Å
Ni ×18 at 0.6669 0.8335 0.2925; neighbours 8 Ni at 2.43–2.48 Å, 4 Nd at 3.07–3.17 Å
Volume 342.9 Å³ per formula unit, formation energy -7.76 eV per formula unit
Same arrangement of atoms: Pr5Co19, Nd5Co19, Pr5Ni19, Ce5Co19